# Crystal structure (calculated, ±1.2 kcal/mol per atom)

LiEr2Os
Space group Fm-3m (No. 225), 16 atoms in the conventional cell
Cell: a = 6.825 Å
Li ×4; neighbours 8 Er at 2.96 Å
Er ×8; neighbours 4 Os at 2.96 Å, 4 Li at 2.96 Å, 6 Er at 3.41 Å
Os ×4; neighbours 8 Er at 2.96 Å
Volume 79.5 Å³ per formula unit, formation energy -20 kcal/mol

# Crystal structures (±5 kJ/mol per atom)

### NaMg14V
Space group Amm2 (No. 38), 32 atoms in the conventional cell
Cell: a = 10.205 Å, b = 6.428 Å, c = 10.998 Å
Na ×2 at 0.0000 0.0000 0.8331; neighbours 10 Mg at 3.14–3.19 Å, 2 V at 3.21 Å
Mg ×2 at 0.5000 0.5000 0.8337; neighbours 12 Mg at 3.15–3.21 Å
Mg ×2 at 0.5000 0.0000 0.8350; neighbours 12 Mg at 3.13–3.21 Å
Mg ×4 at 0.0000 0.2487 0.5830; neighbours 8 Mg at 3.09–3.23 Å, 2 V at 3.15–3.22 Å, 2 Na at 3.18 Å
Mg ×4 at 0.5000 0.2526 0.5834; neighbours 12 Mg at 3.12–3.25 Å
Mg ×8 at 0.2468 0.2433 0.4147; neighbours 1 V at 3.09 Å, 10 Mg at 3.11–3.30 Å, 1 Na at 3.14 Å
Mg ×4 at 0.2411 0.5000 0.6700; neighbours 1 V at 3.06 Å, 11 Mg at 3.09–3.26 Å
Mg ×4 at 0.2544 0.0000 0.6648; neighbours 11 Mg at 3.12–3.22 Å, 1 Na at 3.19 Å
V ×2 at 0.0000 0.5000 0.8358; neighbours 10 Mg at 3.06–3.22 Å, 2 Na at 3.21 Å
Volume 360.7 Å³ per formula unit, formation energy 184 kJ/mol

### CsMg6GaO8
Space group P1 (No. 1), 16 atoms in the conventional cell
Cell: a = 4.062 Å, b = 4.062 Å, c = 11.921 Å, α = 91.61 °, β = 90.80 °, γ = 90.00 °
Cs ×1 at 0.0174 0.0350 0.0555; neighbours 5 O at 2.82–3.35 Å
Mg ×1 at 0.9960 0.9920 0.5264; neighbours 6 O at 1.97–2.28 Å
Mg ×1 at 0.4958 0.4916 0.5229; neighbours 6 O at 2.03–2.28 Å
Mg ×1 at 0.9886 0.4776 0.3469; neighbours 5 O at 2.03–2.06 Å
Mg ×1 at 0.0036 0.5073 0.7136; neighbours 6 O at 2.03–2.31 Å
Mg ×1 at 0.4889 0.9770 0.3468; neighbours 5 O at 2.04–2.06 Å
Mg ×1 at 0.5037 0.0072 0.7135; neighbours 6 O at 2.03–2.31 Å
Ga ×1 at 0.5102 0.5205 0.8769; neighbours 5 O at 1.94–2.04 Å
O ×1 at 0.9882 0.9762 0.3347; neighbours 5 Mg at 2.03–2.28 Å, 1 Cs at 3.35 Å
O ×1 at 0.0028 0.0055 0.6917; neighbours 5 Mg at 1.97–2.05 Å
O ×1 at 0.4881 0.4761 0.3356; neighbours 5 Mg at 2.04–2.23 Å
O ×1 at 0.5036 0.5073 0.7144; neighbours 1 Ga at 1.94 Å, 5 Mg at 2.03–2.28 Å
O ×1 at 0.0108 0.5222 0.8908; neighbours 2 Ga at 2.04 Å, 1 Mg at 2.11 Å, 2 Cs at 2.82 Å
O ×1 at 0.9957 0.4914 0.5198; neighbours 6 Mg at 2.03–2.31 Å
O ×1 at 0.5110 0.0218 0.8908; neighbours 2 Ga at 2.04 Å, 1 Mg at 2.11 Å, 2 Cs at 2.82 Å
O ×1 at 0.4957 0.9914 0.5198; neighbours 6 Mg at 2.03–2.31 Å
Volume 196.6 Å³ per formula unit, formation energy -4084 kJ/mol

### Li2MnVP4O14
Space group P2_1 (No. 4), 44 atoms in the conventional cell
Cell: a = 6.976 Å, b = 8.100 Å, c = 9.503 Å, β = 109.30 °
Li ×2 at 0.3272 0.8631 0.9140; neighbours 4 O at 1.95–2.01 Å
Li ×2 at 0.6754 0.3592 0.5899; neighbours 4 O at 1.94–2.04 Å
Mn ×2 at 0.2678 0.5006 0.8902; neighbours 6 O at 1.89–2.13 Å
V ×2 at 0.7245 0.9972 0.6055; neighbours 6 O at 1.93–2.06 Å
P ×2 at 0.4835 0.1781 0.8007; neighbours 4 O at 1.50–1.60 Å
P ×2 at 0.9128 0.7907 0.8996; neighbours 4 O at 1.50–1.61 Å
P ×2 at 0.0887 0.2811 0.6066; neighbours 4 O at 1.51–1.60 Å
P ×2 at 0.5211 0.6783 0.7042; neighbours 4 O at 1.51–1.59 Å
O ×2 at 0.1431 0.3294 0.9630; neighbours 1 P at 1.51 Å, 1 Mn at 1.89 Å
O ×2 at 0.1152 0.7077 0.9372; neighbours 1 P at 1.50 Å, 1 Li at 2.01 Å, 1 Mn at 2.11 Å
O ×2 at 0.5289 0.0324 0.9077; neighbours 1 P at 1.52 Å, 1 Li at 1.98 Å, 1 Mn at 1.99 Å
O ×2 at 0.5055 0.3424 0.8774; neighbours 1 P at 1.50 Å, 1 Li at 1.95 Å, 1 Mn at 2.13 Å
O ×2 at 0.3914 0.6762 0.8050; neighbours 1 P at 1.52 Å, 1 Li at 1.97 Å, 1 Mn at 1.97 Å
O ×2 at 0.0929 0.4376 0.6966; neighbours 1 P at 1.52 Å, 1 Mn at 1.91 Å
O ×2 at 0.2485 0.1508 0.7074; neighbours 2 P at 1.60 Å
O ×2 at 0.7519 0.6557 0.8060; neighbours 2 P at 1.59–1.61 Å
O ×2 at 0.9028 0.9424 0.8036; neighbours 1 P at 1.52 Å, 1 V at 1.93 Å
O ×2 at 0.5984 0.1744 0.6900; neighbours 1 P at 1.52 Å, 1 Li at 1.94 Å, 1 V at 1.99 Å
O ×2 at 0.5039 0.8417 0.6240; neighbours 1 P at 1.51 Å, 1 Li at 2.01 Å, 1 V at 2.04 Å
O ×2 at 0.4827 0.5328 0.5978; neighbours 1 P at 1.52 Å, 1 Li at 1.96 Å, 1 V at 2.01 Å
O ×2 at 0.1506 0.3178 0.4720; neighbours 1 P at 1.51 Å, 1 V at 1.96 Å
O ×2 at 0.1142 0.6957 0.4316; neighbours 1 P at 1.51 Å, 1 Li at 2.04 Å, 1 V at 2.06 Å
Volume 253.4 Å³ per formula unit, formation energy -5406 kJ/mol

### CoOF
Space group Cmmm (No. 65), 12 atoms in the conventional cell
Cell: a = 6.017 Å, b = 6.863 Å, c = 2.933 Å
Co ×2 at 0.0000 0.5000 0.5000; neighbours 2 O at 1.83 Å, 4 F at 1.98 Å
Co ×2 at 0.0000 0.0000 0.0000; neighbours 4 O at 1.88 Å, 2 F at 2.09 Å
O ×4 at 0.8036 0.0000 0.5000; neighbours 3 Co at 1.83–1.88 Å
F ×4 at 0.0000 0.3051 0.0000; neighbours 3 Co at 1.98–2.09 Å
Volume 30.3 Å³ per formula unit, formation energy -446 kJ/mol

### Gd2S3O20
Space group P-1 (No. 2), 50 atoms in the conventional cell
Cell: a = 4.413 Å, b = 11.503 Å, c = 15.134 Å, α = 85.63 °, β = 86.52 °, γ = 85.13 °
Gd ×2 at 0.7124 0.0614 0.3577; neighbours 7 O at 2.19–2.66 Å
Gd ×2 at 0.6754 0.4305 0.1410; neighbours 7 O at 2.19–2.70 Å
S ×2 at 0.0567 0.6321 0.0801; neighbours 4 O at 1.41–1.54 Å
S ×2 at 0.1533 0.8617 0.4242; neighbours 4 O at 1.41–1.54 Å
S ×2 at 0.8334 0.7551 0.7515; neighbours 4 O at 1.47 Å
O ×2 at 0.1197 0.7278 0.1275; neighbours 1 S at 1.41 Å
O ×2 at 0.2817 0.7642 0.3795; neighbours 1 S at 1.41 Å
O ×2 at 0.1795 0.5142 0.1247; neighbours 1 S at 1.54 Å, 2 Gd at 2.33–2.49 Å
O ×2 at 0.2443 0.9785 0.3778; neighbours 1 S at 1.54 Å, 2 Gd at 2.34–2.48 Å
O ×2 at 0.7290 0.6143 0.0778; neighbours 1 S at 1.48 Å, 1 Gd at 2.28 Å
O ×2 at 0.8169 0.8794 0.4243; neighbours 1 S at 1.48 Å, 1 Gd at 2.28 Å
O ×2 at 0.1867 0.6380 0.9874; neighbours 1 S at 1.48 Å, 1 Gd at 2.19 Å
O ×2 at 0.2414 0.8594 0.5173; neighbours 1 S at 1.48 Å, 1 Gd at 2.19 Å
O ×2 at 0.6351 0.7270 0.8305; neighbours 1 S at 1.47 Å, 1 Gd at 2.36 Å
O ×2 at 0.6499 0.7818 0.6736; neighbours 1 S at 1.47 Å, 1 Gd at 2.35 Å
O ×2 at 0.0025 0.8575 0.7635; neighbours 1 S at 1.48 Å, 1 Gd at 2.34 Å
O ×2 at 0.0557 0.6537 0.7381; neighbours 1 S at 1.48 Å, 1 Gd at 2.34 Å
O ×2 at 0.5491 0.8612 0.1978; neighbours 1 O at 1.21 Å
O ×2 at 0.7748 0.5954 0.3256; neighbours 1 O at 1.20 Å
O ×2 at 0.8269 0.0970 0.0493; neighbours 1 O at 1.21 Å
O ×2 at 0.1160 0.3789 0.4717; neighbours 1 O at 1.21 Å
O ×2 at 0.0975 0.1059 0.0400; neighbours 1 O at 1.21 Å
O ×2 at 0.3562 0.4161 0.4464; neighbours 1 O at 1.21 Å
O ×2 at 0.7086 0.9337 0.2182; neighbours 1 O at 1.21 Å, 1 Gd at 2.66 Å
O ×2 at 0.5879 0.5697 0.2773; neighbours 1 O at 1.20 Å, 1 Gd at 2.70 Å
Volume 381.1 Å³ per formula unit, formation energy -3751 kJ/mol

### Li3MnVP3O12
Space group C2/c (No. 15), 160 atoms in the conventional cell
Cell: a = 11.640 Å, b = 16.301 Å, c = 10.124 Å, β = 124.62 °
Li ×4 at 0.0000 0.6163 0.2500; neighbours 6 O at 2.17–2.38 Å
Li ×8 at 0.0412 0.1792 0.5940; neighbours 5 O at 2.08–2.34 Å
Li ×8 at 0.8003 0.4470 0.1446; neighbours 6 O at 2.07–2.41 Å
Li ×4 at 0.0000 0.1009 0.2500; neighbours 6 O at 2.10–2.47 Å
Mn ×4 at 0.0000 0.0000 0.0000; neighbours 6 O at 2.09–2.12 Å
Mn ×4 at 0.0000 0.5000 0.5000; neighbours 6 O at 1.92–2.12 Å
V ×4 at 0.2500 0.2500 0.0000; neighbours 6 O at 1.91–1.94 Å
V ×4 at 0.7500 0.7500 0.5000; neighbours 6 O at 1.95–2.01 Å
P ×8 at 0.9379 0.6870 0.8747; neighbours 4 O at 1.52–1.57 Å
P ×8 at 0.6953 0.5625 0.8774; neighbours 4 O at 1.52–1.57 Å
P ×8 at 0.7481 0.6287 0.2456; neighbours 4 O at 1.52–1.58 Å
O ×8 at 0.1885 0.6997 0.2998; neighbours 1 P at 1.58 Å, 1 V at 1.91 Å, 1 Li at 2.38 Å
O ×8 at 0.8076 0.6918 0.7039; neighbours 1 P at 1.52 Å, 1 V at 2.01 Å, 1 Li at 2.33 Å
O ×8 at 0.0489 0.2484 0.4141; neighbours 1 P at 1.53 Å, 1 V at 1.98 Å, 1 Li at 2.19 Å
O ×8 at 0.9074 0.7072 0.0032; neighbours 1 P at 1.57 Å, 1 V at 1.94 Å, 1 Li at 2.25 Å
O ×8 at 0.6510 0.6502 0.8961; neighbours 1 P at 1.57 Å, 1 V at 1.92 Å, 1 Li at 2.34 Å
O ×8 at 0.8521 0.5464 0.0092; neighbours 1 P at 1.55 Å, 1 Mn at 1.93 Å, 2 Li at 2.33–2.41 Å
O ×8 at 0.6594 0.5641 0.7073; neighbours 1 P at 1.52 Å, 2 Li at 2.07–2.22 Å, 1 Mn at 2.12 Å
O ×8 at 0.9037 0.1109 0.3891; neighbours 1 P at 1.52 Å, 2 Li at 2.08–2.25 Å, 1 Mn at 2.09 Å
O ×8 at 0.0103 0.5981 0.6115; neighbours 1 P at 1.54 Å, 1 Mn at 1.92 Å, 1 Li at 2.31 Å
O ×8 at 0.7434 0.6497 0.3900; neighbours 1 P at 1.53 Å, 1 V at 1.95 Å, 1 Li at 2.47 Å
O ×8 at 0.8484 0.5581 0.2802; neighbours 1 P at 1.53 Å, 1 Mn at 2.12 Å, 2 Li at 2.15–2.17 Å
O ×8 at 0.6196 0.4957 0.9048; neighbours 1 P at 1.52 Å, 2 Li at 2.10–2.27 Å, 1 Mn at 2.10 Å
Volume 197.6 Å³ per formula unit, formation energy -4881 kJ/mol